Solid-state reactions, energies at 0 K (computed, from a machine-learned potential)

Sb2O5 + 7 Na2O → 2 Na7SbO6   -578 ± 40 kJ/mol
4 TiO2 + 5 Li2O → Li10Ti4O13   -197 ± 40 kJ/mol
3 Nb2O5 + Pr2O3 → 2 PrNb3O9   -233 ± 40 kJ/mol